## Reaction energies between solids at 0 K (calculated)

3 BeCl2 + 2 NdF3 = 3 BeF2 + 2 NdCl3
Formation energies (kcal/mol): BeCl2 -119.7; NdF3 -406.1; BeF2 -247.4; NdCl3 -248.0.
ΔE = 3×(-247.4) + 2×(-248.0) − 3×(-119.7) − 2×(-406.1) ≈ -67 ± 3 kcal/mol

3 AgF + GaCl3 = 3 AgCl + GaF3
Formation energies (kcal/mol): AgF -48.8; GaCl3 -124.8; AgCl -30.5; GaF3 -271.3.
ΔE = 3×(-30.5) + 1×(-271.3) − 3×(-48.8) − 1×(-124.8) ≈ -92 ± 1.7 kcal/mol

Rb2S + CaTe = Rb2Te + CaS
Formation energies (kcal/mol): Rb2S -84; CaTe -87; Rb2Te -81; CaS -114.
ΔE = 1×(-81) + 1×(-114) − 1×(-84) − 1×(-87) = -24 ± 3 kcal/mol

CaTe + BaSe = CaSe + BaTe
Formation energies (kcal/mol): CaTe -87.4; BaSe -110.4; CaSe -106.7; BaTe -96.9.
ΔE = 1×(-106.7) + 1×(-96.9) − 1×(-87.4) − 1×(-110.4) ≈ -6 ± 3 kcal/mol

LiBr + NaCl = LiCl + NaBr
Formation energies (kcal/mol): LiBr -82; NaCl -99; LiCl -98; NaBr -85.
ΔE = 1×(-98) + 1×(-85) − 1×(-82) − 1×(-99) = -2 ± 0.7 kcal/mol

Ag2Se + CaBr2 = 2 AgBr + CaSe
Formation energies (kcal/mol): Ag2Se -9.9; CaBr2 -160.6; AgBr -22.4; CaSe -106.7.
ΔE = 2×(-22.4) + 1×(-106.7) − 1×(-9.9) − 1×(-160.6) ≈ 19 ± 4 kcal/mol

2 Ga2S3 + 3 HfTe2 = 2 Ga2Te3 + 3 HfS2
Formation energies (kcal/mol): Ga2S3 -100.0; HfTe2 -68.5; Ga2Te3 -47.1; HfS2 -123.1.
ΔE = 2×(-47.1) + 3×(-123.1) − 2×(-100.0) − 3×(-68.5) ≈ -58 ± 13 kcal/mol

3 RbF + LaI3 = 3 RbI + LaF3
Formation energies (kcal/mol): RbF -133.26; LaI3 -160.92; RbI -79.70; LaF3 -412.19.
ΔE = 3×(-79.70) + 1×(-412.19) − 3×(-133.26) − 1×(-160.92) ≈ -91 ± 1.7 kcal/mol

MgTe + CdBr2 = MgBr2 + CdTe
Formation energies (kcal/mol): MgTe -50; CdBr2 -73; MgBr2 -122; CdTe -25.
ΔE = 1×(-122) + 1×(-25) − 1×(-50) − 1×(-73) = -24 ± 3 kcal/mol

KF + AgCl = KCl + AgF
Formation energies (kcal/mol): KF -136; AgCl -30; KCl -104; AgF -49.
ΔE = 1×(-104) + 1×(-49) − 1×(-136) − 1×(-30) = 13 ± 0.7 kcal/mol

---

2 Li2S + HfCl4 -> 4 LiCl + HfS2
Formation energies (kcal/mol): Li2S -106.86; HfCl4 -239.75; LiCl -98.00; HfS2 -123.11.
ΔE = 4×(-98.00) + 1×(-123.11) − 2×(-106.86) − 1×(-239.75) ≈ -62 ± 6 kcal/mol

3 SrF2 + 2 LuI3 -> 3 SrI2 + 2 LuF3
Formation energies (kcal/mol): SrF2 -294.4; LuI3 -133.3; SrI2 -135.7; LuF3 -402.3.
ΔE = 3×(-135.7) + 2×(-402.3) − 3×(-294.4) − 2×(-133.3) ≈ -62 ± 3 kcal/mol

3 CsF + NdI3 -> 3 CsI + NdF3
Formation energies (kcal/mol): CsF -132.7; NdI3 -141.9; CsI -83.2; NdF3 -406.1.
ΔE = 3×(-83.2) + 1×(-406.1) − 3×(-132.7) − 1×(-141.9) ≈ -116 ± 1.7 kcal/mol